## Crystal structures (calculated, ±0.03 eV per atom)

MgMo3O8
Space group P2_1 (No. 4), 24 atoms in the conventional cell
Cell: a = 5.642 Å, b = 9.677 Å, c = 5.661 Å, β = 117.42 °
Mg ×2 at 0.5638 0.5059 0.4449
Mo ×2 at 0.1060 0.2764 0.4831
Mo ×2 at 0.5640 0.2302 0.0094
Mo ×2 at 0.0718 0.2537 0.9227
O ×2 at 0.2481 0.1207 0.7471
O ×2 at 0.8837 0.3555 0.1204
O ×2 at 0.7307 0.1501 0.7993
O ×2 at 0.2022 0.1498 0.2689
O ×2 at 0.7185 0.1380 0.2989
O ×2 at 0.6158 0.8738 0.8844
O ×2 at 0.1100 0.8755 0.3847
O ×2 at 0.6065 0.8768 0.3783
Volume 137.2 Å³ per formula unit, formation energy -25.09 eV per formula unit

---

MgMo6O16
Space group P1 (No. 1), 23 atoms in the conventional cell
Cell: a = 5.705 Å, b = 5.827 Å, c = 9.599 Å, α = 80.93 °, β = 81.77 °, γ = 64.12 °
Mg ×1 at 0.6481 0.6738 0.0265
Mo ×1 at 0.1067 0.1389 0.2592
Mo ×1 at 0.3647 0.9197 0.7103
Mo ×1 at 0.2027 0.6166 0.2957
Mo ×1 at 0.8242 0.3607 0.7779
Mo ×1 at 0.8461 0.8776 0.7154
Mo ×1 at 0.6682 0.0930 0.2392
O ×1 at 0.3022 0.8371 0.1458
O ×1 at 0.2156 0.2234 0.6289
O ×1 at 0.1971 0.7480 0.6309
O ×1 at 0.8180 0.3247 0.1337
O ×1 at 0.8058 0.8482 0.1307
O ×1 at 0.7493 0.2004 0.6291
O ×1 at 0.9664 0.5373 0.8581
O ×1 at 0.4717 0.4474 0.3856
O ×1 at 0.4253 0.9957 0.3618
O ×1 at 0.5420 0.9529 0.8595
O ×1 at 0.9291 0.9193 0.3841
O ×1 at 0.0261 0.0050 0.8451
O ×1 at 0.3274 0.3435 0.1603
O ×1 at 0.5238 0.4954 0.8735
O ×1 at 0.9895 0.4330 0.3562
O ×1 at 0.7169 0.6752 0.6286
Volume 282.5 Å³ per formula unit, formation energy -42.76 eV per formula unit

---

MgMo6O16
Space group P1 (No. 1), 23 atoms in the conventional cell
Cell: a = 5.793 Å, b = 5.998 Å, c = 9.180 Å, α = 90.37 °, β = 90.57 °, γ = 118.48 °
Mg ×1 at 0.6751 0.3425 0.2362
Mo ×1 at 0.7503 0.6514 0.7514
Mo ×1 at 0.1841 0.8132 0.2445
Mo ×1 at 0.3024 0.1088 0.7645
Mo ×1 at 0.6355 0.8126 0.2439
Mo ×1 at 0.1709 0.3353 0.2688
Mo ×1 at 0.9046 0.2240 0.7243
O ×1 at 0.1390 0.8366 0.8662
O ×1 at 0.8496 0.6887 0.3525
O ×1 at 0.3405 0.1714 0.3523
O ×1 at 0.6688 0.8375 0.8589
O ×1 at 0.1590 0.3003 0.8743
O ×1 at 0.8420 0.1713 0.3536
O ×1 at 0.4968 0.5170 0.1318
O ×1 at 0.5359 0.0514 0.6506
O ×1 at 0.9964 0.5004 0.6322
O ×1 at 0.0248 0.5162 0.1324
O ×1 at 0.9773 0.9529 0.6327
O ×1 at 0.0011 0.0007 0.1490
O ×1 at 0.6906 0.3532 0.8551
O ×1 at 0.5027 0.0045 0.1300
O ×1 at 0.4819 0.4829 0.6374
O ×1 at 0.3373 0.6605 0.3905
Volume 280.4 Å³ per formula unit, formation energy -41.43 eV per formula unit

---

Mg2Mo2O5
Space group P2_1/c (No. 14), 18 atoms in the conventional cell
Cell: a = 3.410 Å, b = 4.874 Å, c = 12.709 Å, β = 91.35 °
Mg ×4 at 0.6118 0.1373 0.7016
Mo ×4 at 0.9832 0.1556 0.9277
O ×2 at 0.0000 0.5000 0.0000
O ×4 at 0.0902 0.1382 0.1868
O ×4 at 0.4783 0.2379 0.3635
Volume 105.6 Å³ per formula unit, formation energy -18.18 eV per formula unit

---

## Crystal structure (±0.7 kcal/mol per atom)

### MgMo6O16
Space group P1 (No. 1), 23 atoms in the conventional cell
Cell: a = 5.646 Å, b = 5.999 Å, c = 9.246 Å, α = 91.65 °, β = 90.36 °, γ = 117.34 °
Mg ×1 at 0.5427 0.3917 0.9829; neighbours 6 O at 2.03–2.22 Å
Mo ×1 at 0.9981 0.6018 0.2409; neighbours 6 O at 1.69–2.48 Å, 1 Mo at 2.87 Å
Mo ×1 at 0.5933 0.8964 0.7619; neighbours 6 O at 1.89–2.16 Å, 1 Mo at 2.55 Å
Mo ×1 at 0.9147 0.0386 0.2373; neighbours 6 O at 1.88–2.23 Å, 2 Mo at 2.70–2.87 Å
Mo ×1 at 0.0335 0.8748 0.7743; neighbours 6 O at 1.75–2.34 Å, 1 Mo at 2.55 Å
Mo ×1 at 0.0995 0.4011 0.7048; neighbours 6 O at 1.72–2.36 Å
Mo ×1 at 0.4316 0.1603 0.2895; neighbours 6 O at 1.69–2.71 Å, 1 Mo at 2.70 Å
O ×1 at 0.7712 0.7178 0.1287; neighbours 2 Mo at 1.95–2.01 Å, 1 Mg at 2.19 Å
O ×1 at 0.7693 0.7917 0.6225; neighbours 2 Mo at 1.89–1.92 Å
O ×1 at 0.7644 0.2413 0.6462; neighbours 2 Mo at 1.76–2.16 Å
O ×1 at 0.2616 0.7254 0.1302; neighbours 2 Mo at 1.69–2.71 Å
O ×1 at 0.2434 0.2143 0.1266; neighbours 2 Mo at 1.96–1.97 Å, 1 Mg at 2.05 Å
O ×1 at 0.2303 0.2197 0.6252; neighbours 2 Mo at 1.72–2.34 Å
O ×1 at 0.9225 0.5946 0.8666; neighbours 2 Mo at 1.75–2.36 Å, 1 Mg at 2.22 Å
O ×1 at 0.6149 0.9712 0.3499; neighbours 2 Mo at 1.88–1.94 Å
O ×1 at 0.5870 0.4351 0.3851; neighbours 2 Mo at 1.69–2.48 Å
O ×1 at 0.4050 0.5763 0.8525; neighbours 2 Mo at 1.94–2.04 Å, 1 Mg at 2.03 Å
O ×1 at 0.1003 0.8869 0.3722; neighbours 3 Mo at 1.92–2.10 Å
O ×1 at 0.9476 0.1295 0.8647; neighbours 3 Mo at 1.97–2.11 Å
O ×1 at 0.7314 0.2612 0.1421; neighbours 3 Mo at 2.06–2.23 Å, 1 Mg at 2.17 Å
O ×1 at 0.4024 0.0665 0.8575; neighbours 2 Mo at 1.99 Å, 1 Mg at 2.05 Å
O ×1 at 0.0637 0.3898 0.3481; neighbours 2 Mo at 1.80–2.10 Å
O ×1 at 0.2278 0.7265 0.6378; neighbours 3 Mo at 1.87–2.14 Å
Volume 278.0 Å³ per formula unit, formation energy -998 kcal/mol